Relaxed crystal structures (computed, ±0.7 kcal/mol per atom)

NaCo4BiO12
Space group Pm (No. 6), 18 atoms in the conventional cell
Cell: a = 4.919 Å, b = 7.075 Å, c = 5.190 Å, β = 90.84 °
Na ×1 at 0.9740 0.0000 0.9146; neighbours 9 O at 2.14–2.93 Å
Co ×2 at 0.9942 0.7617 0.4980; neighbours 6 O at 1.81–1.95 Å
Co ×2 at 0.5084 0.2424 0.0289; neighbours 6 O at 1.77–2.00 Å
Bi ×1 at 0.4893 0.5000 0.5907; neighbours 8 O at 2.08–2.31 Å
O ×2 at 0.6786 0.7915 0.6859; neighbours 2 Co at 1.86–1.99 Å, 1 Bi at 2.31 Å, 1 Na at 2.38 Å
O ×2 at 0.3088 0.6889 0.3068; neighbours 2 Co at 1.82–1.92 Å, 1 Bi at 2.17 Å
O ×2 at 0.2027 0.6866 0.7894; neighbours 2 Co at 1.89–2.00 Å, 1 Bi at 2.20 Å, 1 Na at 2.57 Å
O ×2 at 0.8108 0.8136 0.2017; neighbours 2 Co at 1.77–1.81 Å, 1 Na at 2.15 Å
O ×1 at 0.8828 0.5000 0.4509; neighbours 2 Co at 1.95 Å, 1 Bi at 2.08 Å
O ×1 at 0.1255 0.0000 0.5136; neighbours 2 Co at 1.81 Å, 1 Na at 2.22 Å
O ×1 at 0.6227 0.5000 0.9823; neighbours 2 Co at 1.92 Å, 1 Bi at 2.13 Å
O ×1 at 0.3930 0.0000 0.0320; neighbours 2 Co at 1.81 Å, 2 Na at 2.14–2.93 Å
Volume 180.6 Å³ per formula unit, formation energy -289 kcal/mol

Co8Bi5O20
Space group P1 (No. 1), 33 atoms in the conventional cell
Cell: a = 7.670 Å, b = 7.984 Å, c = 8.231 Å, α = 107.05 °, β = 107.78 °, γ = 106.49 °
Co ×1 at 0.2616 0.6000 0.4255; neighbours 4 O at 1.77–1.87 Å
Co ×1 at 0.2454 0.9064 0.7280; neighbours 5 O at 1.78–2.07 Å
Co ×1 at 0.7502 0.2611 0.9251; neighbours 5 O at 1.78–2.11 Å
Co ×1 at 0.8959 0.7105 0.2479; neighbours 5 O at 1.85–1.95 Å
Co ×1 at 0.9612 0.9643 0.0137; neighbours 6 O at 1.96–2.41 Å
Co ×1 at 0.0979 0.2571 0.7519; neighbours 5 O at 1.81–1.95 Å
Co ×1 at 0.2395 0.7539 0.0762; neighbours 5 O at 1.76–2.00 Å
Co ×1 at 0.7375 0.0832 0.2584; neighbours 5 O at 1.85–1.94 Å
Bi ×1 at 0.4592 0.3880 0.1780; neighbours 5 O at 2.13–2.49 Å
Bi ×1 at 0.7245 0.8989 0.5709; neighbours 5 O at 2.13–2.88 Å
Bi ×1 at 0.3870 0.1800 0.5056; neighbours 5 O at 2.09–2.64 Å
Bi ×1 at 0.5241 0.6405 0.8721; neighbours 5 O at 2.08–2.79 Å
Bi ×1 at 0.8854 0.4957 0.6162; neighbours 6 O at 2.12–2.87 Å
O ×1 at 0.3085 0.6744 0.6750; neighbours 2 Co at 1.85–2.01 Å, 1 Bi at 2.08 Å
O ×1 at 0.7313 0.4551 0.0825; neighbours 2 Co at 1.78–1.86 Å, 1 Bi at 2.42 Å
O ×1 at 0.8323 0.1396 0.0905; neighbours 3 Co at 1.85–2.00 Å
O ×1 at 0.1816 0.9243 0.9504; neighbours 3 Co at 1.99–2.01 Å
O ×1 at 0.7179 0.6517 0.3682; neighbours 1 Co at 1.95 Å, 3 Bi at 2.15–2.86 Å
O ×1 at 0.1218 0.7425 0.4412; neighbours 3 Co at 1.78–2.07 Å
O ×1 at 0.4823 0.0669 0.7629; neighbours 2 Co at 1.78–1.93 Å, 1 Bi at 2.53 Å
O ×1 at 0.3010 0.6192 0.2296; neighbours 2 Co at 1.77–1.92 Å, 1 Bi at 2.49 Å
O ×1 at 0.0389 0.9949 0.6340; neighbours 2 Co at 1.88–1.95 Å, 1 Bi at 2.15 Å
O ×1 at 0.8843 0.9347 0.2278; neighbours 3 Co at 1.87–2.08 Å
O ×1 at 0.5005 0.8615 0.1192; neighbours 2 Co at 1.81–1.86 Å, 1 Bi at 2.36 Å
O ×1 at 0.6833 0.3591 0.7112; neighbours 1 Co at 2.11 Å, 2 Bi at 2.11 Å
O ×1 at 0.9352 0.1740 0.8568; neighbours 3 Co at 1.81–2.41 Å, 1 Bi at 2.37 Å
O ×1 at 0.3290 0.3318 0.7222; neighbours 1 Co at 1.82 Å, 2 Bi at 2.09–2.20 Å
O ×1 at 0.9126 0.2298 0.5131; neighbours 2 Co at 1.88–1.95 Å, 2 Bi at 2.14–2.88 Å
O ×1 at 0.7456 0.7751 0.7693; neighbours 1 Co at 1.96 Å, 3 Bi at 2.13–2.87 Å
O ×1 at 0.6080 0.2524 0.3226; neighbours 1 Co at 1.94 Å, 3 Bi at 2.13–2.64 Å
O ×1 at 0.1389 0.5146 0.8572; neighbours 2 Co at 1.87–1.95 Å, 2 Bi at 2.24–2.79 Å
O ×1 at 0.0120 0.7460 0.0875; neighbours 3 Co at 1.76–2.10 Å
O ×1 at 0.3656 0.4128 0.4094; neighbours 1 Co at 1.87 Å, 2 Bi at 2.21–2.25 Å
Volume 418.5 Å³ per formula unit, formation energy -756 kcal/mol

CoBiO3
Space group Pnma (No. 62), 20 atoms in the conventional cell
Cell: a = 5.429 Å, b = 7.536 Å, c = 5.285 Å
Co ×4 at 0.0000 0.5000 0.0000; neighbours 6 O at 1.94–1.95 Å
Bi ×4 at 0.5508 0.7500 0.0073; neighbours 8 O at 2.28–2.58 Å
O ×4 at 0.9780 0.7500 0.9174; neighbours 2 Co at 1.94 Å, 2 Bi at 2.28–2.37 Å
O ×8 at 0.7956 0.5393 0.2990; neighbours 2 Co at 1.95 Å, 3 Bi at 2.34–2.58 Å
Volume 54.1 Å³ per formula unit, formation energy -132 kcal/mol

Co3BiO8
Space group R-3m (No. 166), 36 atoms in the conventional cell
Cell: a = 5.558 Å, c = 15.539 Å
Co ×9 at 0.1667 0.8333 0.3333; neighbours 6 O at 1.86–1.89 Å
Bi ×3 at 0.3333 0.6667 0.1667; neighbours 6 O at 2.15 Å
O ×18 at 0.1755 0.3510 0.0684; neighbours 2 Co at 1.89 Å, 1 Bi at 2.15 Å
O ×6 at 0.6667 0.3333 0.0609; neighbours 3 Co at 1.86 Å
Volume 138.6 Å³ per formula unit, formation energy -243 kcal/mol
Same arrangement of atoms: Mn3BiO8, Mn3SnO8

Co5BiO12
Space group C2/m (No. 12), 36 atoms in the conventional cell
Cell: a = 5.031 Å, b = 8.713 Å, c = 8.733 Å, β = 101.06 °
Co ×4 at 0.0000 0.8338 0.5000; neighbours 6 O at 1.89 Å
Co ×4 at 0.5000 0.8336 0.0000; neighbours 6 O at 1.88 Å
Co ×2 at 0.5000 0.0000 0.5000; neighbours 6 O at 1.90 Å
Bi ×2 at 0.0000 0.0000 0.0000; neighbours 6 O at 2.09 Å
O ×8 at 0.2213 0.8174 0.1151; neighbours 2 Co at 1.88 Å, 1 Bi at 2.09 Å
O ×8 at 0.1326 0.6667 0.3963; neighbours 3 Co at 1.90 Å
O ×4 at 0.3688 0.5000 0.6040; neighbours 3 Co at 1.89 Å
O ×4 at 0.1724 0.5000 0.1151; neighbours 2 Co at 1.88 Å, 1 Bi at 2.09 Å
Volume 187.8 Å³ per formula unit, formation energy -355 kcal/mol

Co2Bi11O20
Space group P1 (No. 1), 33 atoms in the conventional cell
Cell: a = 8.585 Å, b = 8.670 Å, c = 8.685 Å, α = 110.33 °, β = 107.87 °, γ = 108.55 °
Co ×1 at 0.1911 0.6684 0.9019; neighbours 5 O at 1.78–2.19 Å
Co ×1 at 0.9991 0.9681 0.9773; neighbours 4 O at 1.80–1.83 Å
Bi ×1 at 0.5024 0.2020 0.3539; neighbours 4 O at 2.08–2.49 Å
Bi ×1 at 0.1848 0.3560 0.5119; neighbours 4 O at 2.08–2.35 Å
Bi ×1 at 0.7076 0.5194 0.8543; neighbours 5 O at 2.07–2.64 Å
Bi ×1 at 0.8660 0.1769 0.6842; neighbours 5 O at 2.06–2.55 Å
Bi ×1 at 0.6771 0.8690 0.1704; neighbours 5 O at 2.05–2.61 Å
Bi ×1 at 0.2948 0.1447 0.8015; neighbours 5 O at 2.04–2.84 Å
Bi ×1 at 0.1406 0.8002 0.2884; neighbours 6 O at 2.08–2.88 Å
Bi ×1 at 0.3563 0.5002 0.2059; neighbours 6 O at 2.06–2.89 Å
Bi ×1 at 0.8540 0.7082 0.5187; neighbours 5 O at 2.08–2.66 Å
Bi ×1 at 0.5000 0.8442 0.7003; neighbours 5 O at 2.07–2.67 Å
Bi ×1 at 0.8057 0.3054 0.1413; neighbours 4 O at 2.07–2.52 Å
O ×1 at 0.3450 0.6397 0.7429; neighbours 2 Bi at 2.07–2.17 Å, 1 Co at 2.19 Å
O ×1 at 0.1557 0.8861 0.9174; neighbours 2 Co at 1.83–1.97 Å, 1 Bi at 2.84 Å
O ×1 at 0.7297 0.3830 0.6205; neighbours 3 Bi at 2.07–2.55 Å
O ×1 at 0.7625 0.1248 0.3874; neighbours 3 Bi at 2.05–2.49 Å
O ×1 at 0.1092 0.3982 0.7562; neighbours 1 Co at 1.98 Å, 2 Bi at 2.06–2.35 Å
O ×1 at 0.3556 0.2615 0.6323; neighbours 3 Bi at 2.08–2.64 Å
O ×1 at 0.9911 0.9826 0.1862; neighbours 1 Co at 1.80 Å, 2 Bi at 2.50–2.55 Å
O ×1 at 0.3818 0.7663 0.1247; neighbours 1 Co at 1.78 Å, 3 Bi at 2.25–2.88 Å
O ×1 at 0.9995 0.0072 0.6002; neighbours 3 Bi at 2.19–2.21 Å
O ×1 at 0.6295 0.7463 0.3962; neighbours 3 Bi at 2.08–2.61 Å
O ×1 at 0.6430 0.2630 0.8836; neighbours 3 Bi at 2.07–2.59 Å
O ×1 at 0.2632 0.8963 0.6238; neighbours 3 Bi at 2.04–2.48 Å
O ×1 at 0.9981 0.5932 0.9879; neighbours 1 Co at 2.03 Å, 2 Bi at 2.16–2.22 Å
O ×1 at 0.8822 0.6435 0.2596; neighbours 3 Bi at 2.08–2.52 Å
O ×1 at 0.6124 0.0047 0.0045; neighbours 3 Bi at 2.20 Å
O ×1 at 0.6203 0.3580 0.2458; neighbours 4 Bi at 2.08–2.89 Å
O ×1 at 0.2317 0.6098 0.3497; neighbours 3 Bi at 2.06–2.67 Å
O ×1 at 0.0367 0.1856 0.9800; neighbours 1 Co at 1.80 Å, 2 Bi at 2.50–2.65 Å
O ×1 at 0.7734 0.7811 0.7831; neighbours 1 Co at 1.82 Å, 3 Bi at 2.49–2.53 Å
O ×1 at 0.4000 0.4065 0.4084; neighbours 3 Bi at 2.16–2.28 Å
Volume 507.3 Å³ per formula unit, formation energy -860 kcal/mol

CoBi25O40
Space group C2 (No. 5), 396 atoms in the conventional cell
Cell: a = 14.357 Å, b = 10.153 Å, c = 43.071 Å, β = 90.01 °
Co: neighbours 4 O at 1.80–1.82 Å
Bi: neighbours 4 to 5 O at 2.06–2.68 Å
O: neighbours 3 to 4 Bi at 2.06–2.68 Å, 0 to 1 Co at 1.80–1.82 Å
Volume 1046.4 Å³ per formula unit, formation energy -1768 kcal/mol

Co3BiO8
Space group P4_332 (No. 212), 48 atoms in the conventional cell
Cell: a = 8.221 Å
Co ×12 at 0.6034 0.6466 0.1250; neighbours 6 O at 1.85–1.89 Å
Bi ×4 at 0.6250 0.3750 0.8750; neighbours 6 O at 2.17 Å
O ×24 at 0.5823 0.6349 0.8965; neighbours 2 Co at 1.88 Å, 1 Bi at 2.17 Å
O ×8 at 0.6196 0.1196 0.3804; neighbours 3 Co at 1.85 Å
Volume 138.9 Å³ per formula unit, formation energy -247 kcal/mol